Crystal structures (computed, ±0.03 eV per atom)

BaCrNb2O6
Space group Fm-3m (No. 225), 40 atoms in the conventional cell
Cell: a = 8.020 Å
Ba ×4 at 0.0000 0.5000 0.5000
Nb ×8 at 0.7500 0.7500 0.7500
Cr ×4 at 0.5000 0.0000 0.0000
O ×24 at 0.7500 0.7500 0.0000
Volume 129.0 Å³ per formula unit, formation energy -25.60 eV per formula unit

BaCrNb4O12
Space group P1 (No. 1), 18 atoms in the conventional cell
Cell: a = 5.470 Å, b = 5.586 Å, c = 8.016 Å, α = 88.90 °, β = 88.62 °, γ = 88.99 °
Ba ×1 at 0.5016 0.5116 0.9875
Nb ×1 at 0.9798 0.4627 0.2478
Nb ×1 at 0.0086 0.4977 0.7293
Nb ×1 at 0.5252 0.9971 0.7240
Nb ×1 at 0.4897 0.9858 0.2411
Cr ×1 at 0.9950 0.9106 0.4311
O ×1 at 0.2480 0.7339 0.2821
O ×1 at 0.6902 0.2883 0.2486
O ×1 at 0.7681 0.2739 0.7681
O ×1 at 0.2715 0.7780 0.7352
O ×1 at 0.7515 0.7652 0.2266
O ×1 at 0.1805 0.1951 0.3190
O ×1 at 0.2778 0.2831 0.7272
O ×1 at 0.7718 0.7745 0.7923
O ×1 at 0.0307 0.4776 0.0199
O ×1 at 0.9493 0.5628 0.5036
O ×1 at 0.4576 0.0238 0.0160
O ×1 at 0.6207 0.9959 0.5005
Volume 244.8 Å³ per formula unit, formation energy -49.46 eV per formula unit

BaNdCr4O12
Space group P1 (No. 1), 18 atoms in the conventional cell
Cell: a = 5.322 Å, b = 6.666 Å, c = 7.205 Å, α = 88.63 °, β = 88.31 °, γ = 86.84 °
Ba ×1 at 0.5357 0.9570 0.3362
Nd ×1 at 0.0163 0.5326 0.0998
Cr ×1 at 0.0364 0.2772 0.4710
Cr ×1 at 0.9985 0.7473 0.6010
Cr ×1 at 0.5707 0.2318 0.8606
Cr ×1 at 0.4630 0.7485 0.8778
O ×1 at 0.2711 0.3169 0.3208
O ×1 at 0.0335 0.7360 0.3484
O ×1 at 0.6510 0.7666 0.6723
O ×1 at 0.8473 0.2556 0.9494
O ×1 at 0.7969 0.3123 0.3340
O ×1 at 0.6129 0.6869 0.0838
O ×1 at 0.1269 0.7634 0.8603
O ×1 at 0.5983 0.1975 0.6423
O ×1 at 0.0297 0.4545 0.6297
O ×1 at 0.0762 0.0432 0.5581
O ×1 at 0.3926 0.4434 0.8963
O ×1 at 0.4430 0.0292 0.9583
Volume 255.1 Å³ per formula unit, formation energy -39.97 eV per formula unit

BaSrNdCrO6
Space group P1 (No. 1), 20 atoms in the conventional cell
Cell: a = 5.804 Å, b = 5.806 Å, c = 8.355 Å, α = 89.94 °, β = 89.81 °, γ = 88.09 °
Ba ×1 at 0.0029 0.9980 0.2502
Ba ×1 at 0.9819 0.0162 0.7499
Sr ×1 at 0.5213 0.4826 0.2482
Sr ×1 at 0.4915 0.5069 0.7488
Nd ×1 at 0.4953 0.0008 0.9976
Nd ×1 at 0.9998 0.5042 0.5010
Cr ×1 at 0.0091 0.5061 0.0007
Cr ×1 at 0.4943 0.9913 0.4973
O ×1 at 0.8033 0.7371 0.0022
O ×1 at 0.7034 0.2743 0.5246
O ×1 at 0.1691 0.2400 0.0001
O ×1 at 0.3147 0.7377 0.4702
O ×1 at 0.7238 0.2983 0.9743
O ×1 at 0.7595 0.8293 0.4977
O ×1 at 0.2630 0.6848 0.0279
O ×1 at 0.2637 0.1963 0.5074
O ×1 at 0.5133 0.0334 0.2681
O ×1 at 0.9717 0.4813 0.2328
O ×1 at 0.4794 0.9554 0.7303
O ×1 at 0.0391 0.5261 0.7708
Volume 140.7 Å³ per formula unit, formation energy -28.41 eV per formula unit

---

### BaSrNdCrO6
Space group F-43m (No. 216), 40 atoms in the conventional cell
Cell: a = 8.246 Å
Ba ×4 at 0.0000 0.0000 0.5000; neighbours 12 O at 2.92 Å
Sr ×4 at 0.0000 0.0000 0.0000; neighbours 12 O at 2.92 Å
Nd ×4 at 0.2500 0.2500 0.2500; neighbours 6 O at 2.25 Å
Cr ×4 at 0.2500 0.2500 0.7500; neighbours 6 O at 1.87 Å
O ×24 at 0.4771 0.7500 0.2500; neighbours 1 Cr at 1.87 Å, 1 Nd at 2.25 Å, 2 Sr at 2.92 Å, 2 Ba at 2.92 Å
Volume 140.2 Å³ per formula unit, formation energy -28.25 eV per formula unit
Same arrangement of atoms: KLaGdSbO6, SrCaFeZrO6, NaEuInNbO6, NaCeMnWO6

### Ba2Cr3O7
Space group Pm (No. 6), 12 atoms in the conventional cell
Cell: a = 3.762 Å, b = 3.588 Å, c = 12.102 Å, β = 91.56 °
Ba ×1 at 0.5604 0.5000 0.7219; neighbours 9 O at 2.63–2.86 Å
Ba ×1 at 0.5199 0.5000 0.2783; neighbours 9 O at 2.63–2.86 Å
Cr ×1 at 0.0343 0.0000 0.9178; neighbours 4 O at 1.77–2.07 Å, 1 Cr at 1.99 Å
Cr ×1 at 0.0452 0.0000 0.0823; neighbours 4 O at 1.77–2.07 Å, 1 Cr at 1.99 Å
Cr ×1 at 0.8889 0.0000 0.5000; neighbours 4 O at 1.75–1.93 Å
O ×1 at 0.7003 0.5000 0.4999; neighbours 2 Cr at 1.93 Å, 2 Ba at 2.75 Å
O ×1 at 0.5725 0.0000 0.8852; neighbours 2 Cr at 1.77–2.07 Å, 2 Ba at 2.67 Å
O ×1 at 0.5069 0.0000 0.1148; neighbours 2 Cr at 1.77–2.07 Å, 2 Ba at 2.67 Å
O ×1 at 0.0839 0.5000 0.8772; neighbours 2 Cr at 1.87 Å, 2 Ba at 2.63–2.68 Å
O ×1 at 0.9948 0.5000 0.1228; neighbours 2 Cr at 1.87 Å, 2 Ba at 2.63–2.69 Å
O ×1 at 0.0742 0.0000 0.6343; neighbours 1 Cr at 1.75 Å, 4 Ba at 2.75–2.86 Å
O ×1 at 0.0498 0.0000 0.3656; neighbours 1 Cr at 1.75 Å, 4 Ba at 2.75–2.86 Å
Volume 163.3 Å³ per formula unit, formation energy -26.13 eV per formula unit

### BaCr2O4
Space group Pmmn (No. 59), 28 atoms in the conventional cell, origin choice 2
Cell: a = 5.919 Å, b = 12.240 Å, c = 5.140 Å
Ba ×2 at 0.7500 0.2500 0.3654; neighbours 6 O at 2.54–2.70 Å
Ba ×2 at 0.7500 0.7500 0.0556; neighbours 6 O at 2.52–2.72 Å
Cr ×4 at 0.7500 0.0056 0.9977; neighbours 6 O at 1.96–2.03 Å
Cr ×4 at 0.0000 0.0000 0.5000; neighbours 6 O at 1.97–2.03 Å
O ×4 at 0.2500 0.9137 0.3320; neighbours 3 Cr at 1.96–2.01 Å, 1 Ba at 2.54 Å
O ×4 at 0.2500 0.0802 0.6676; neighbours 3 Cr at 1.97–2.02 Å, 1 Ba at 2.52 Å
O ×8 at 0.0032 0.0874 0.1655; neighbours 3 Cr at 2.00–2.03 Å, 2 Ba at 2.70–2.72 Å
Volume 93.1 Å³ per formula unit, formation energy -18.23 eV per formula unit

### BaCr10O15
Space group Cmc2_1 (No. 36), 104 atoms in the conventional cell
Cell: a = 11.455 Å, b = 10.116 Å, c = 9.312 Å
Ba ×4 at 0.5000 0.7484 0.5002; neighbours 12 O at 2.69–3.05 Å
Cr ×8 at 0.2547 0.4157 0.1189; neighbours 6 O at 1.97–2.00 Å, 1 Cr at 2.45 Å
Cr ×8 at 0.2466 0.4130 0.3813; neighbours 6 O at 1.98–2.02 Å, 1 Cr at 2.45 Å
Cr ×8 at 0.8732 0.1686 0.1403; neighbours 6 O at 1.90–2.14 Å
Cr ×8 at 0.6274 0.1627 0.3591; neighbours 6 O at 1.94–2.15 Å
Cr ×4 at 0.5000 0.5667 0.8619; neighbours 6 O at 2.04–2.42 Å
Cr ×4 at 0.5000 0.0669 0.6335; neighbours 6 O at 1.94–2.07 Å
O ×4 at 0.5000 0.2356 0.5083; neighbours 6 Cr at 2.07–2.42 Å
O ×4 at 0.5000 0.9039 0.7424; neighbours 3 Cr at 1.94 Å, 1 Ba at 2.75 Å
O ×4 at 0.5000 0.3905 0.7543; neighbours 3 Cr at 1.90–2.04 Å, 1 Ba at 2.69 Å
O ×8 at 0.1286 0.3421 0.2424; neighbours 4 Cr at 1.99–2.01 Å, 1 Ba at 2.97 Å
O ×8 at 0.3692 0.3350 0.2556; neighbours 4 Cr at 1.99–2.05 Å, 1 Ba at 2.94 Å
O ×8 at 0.7516 0.0719 0.2509; neighbours 4 Cr at 1.97–2.02 Å
O ×8 at 0.6286 0.9902 0.9965; neighbours 4 Cr at 1.98–2.03 Å, 1 Ba at 3.03 Å
O ×8 at 0.3707 0.4851 0.5061; neighbours 4 Cr at 1.97–2.07 Å, 1 Ba at 3.05 Å
O ×8 at 0.7570 0.2524 0.9984; neighbours 4 Cr at 2.00–2.06 Å, 1 Ba at 2.94 Å
Volume 269.8 Å³ per formula unit, formation energy -60.88 eV per formula unit

### Ba2Cr3O8
Space group C2/m (No. 12), 26 atoms in the conventional cell
Cell: a = 19.442 Å, b = 3.927 Å, c = 4.037 Å, β = 91.40 °
Ba ×4 at 0.9033 0.5000 0.9796; neighbours 12 O at 2.72–3.00 Å
Cr ×4 at 0.8025 0.0000 0.4179; neighbours 6 O at 1.65–2.39 Å
Cr ×2 at 0.5000 0.5000 0.5000; neighbours 6 O at 1.96–2.03 Å
O ×4 at 0.7924 0.5000 0.4838; neighbours 3 Cr at 1.90–1.99 Å, 2 Ba at 2.91–3.00 Å
O ×4 at 0.8024 0.0000 0.0095; neighbours 2 Cr at 1.65–2.39 Å, 2 Ba at 2.78 Å
O ×2 at 0.0000 0.0000 0.0000; neighbours 2 Cr at 2.02 Å, 4 Ba at 2.72 Å
O ×4 at 0.8954 0.0000 0.5010; neighbours 2 Cr at 1.83–2.03 Å, 4 Ba at 2.76–2.89 Å
O ×2 at 0.0000 0.5000 0.5000; neighbours 2 Cr at 1.96 Å, 4 Ba at 2.73–2.79 Å
Volume 154.0 Å³ per formula unit, formation energy -31.46 eV per formula unit

### Ba3Cr2O8
Space group Cc (No. 9), 52 atoms in the conventional cell
Cell: a = 14.578 Å, b = 5.705 Å, c = 9.899 Å, β = 102.94 °
Ba ×4 at 0.2500 0.2555 0.5147; neighbours 11 O at 2.71–3.59 Å
Ba ×4 at 0.4414 0.2506 0.8991; neighbours 10 O at 2.62–2.95 Å
Ba ×4 at 0.5585 0.2496 0.6047; neighbours 10 O at 2.63–2.95 Å
Cr ×4 at 0.6398 0.7502 0.7976; neighbours 4 O at 1.69–1.71 Å
Cr ×4 at 0.3601 0.2470 0.2043; neighbours 4 O at 1.68–1.71 Å
O ×4 at 0.2574 0.2686 0.8174; neighbours 1 Cr at 1.69 Å, 4 Ba at 2.62–3.59 Å
O ×4 at 0.7426 0.2561 0.6427; neighbours 1 Cr at 1.68 Å, 3 Ba at 2.63–3.14 Å
O ×4 at 0.3990 0.7526 0.8798; neighbours 1 Cr at 1.70 Å, 4 Ba at 2.79–2.93 Å
O ×4 at 0.4036 0.9992 0.6419; neighbours 1 Cr at 1.71 Å, 4 Ba at 2.73–2.95 Å
O ×4 at 0.4037 0.4918 0.1405; neighbours 1 Cr at 1.71 Å, 4 Ba at 2.72–2.91 Å
O ×4 at 0.5999 0.5074 0.8661; neighbours 1 Cr at 1.70 Å, 4 Ba at 2.79–2.92 Å
O ×4 at 0.5991 0.0087 0.3692; neighbours 1 Cr at 1.71 Å, 4 Ba at 2.75–2.95 Å
O ×4 at 0.5950 0.7453 0.6223; neighbours 1 Cr at 1.71 Å, 4 Ba at 2.71–2.92 Å
Volume 200.6 Å³ per formula unit, formation energy -34.90 eV per formula unit

### Ba3Cr2O8
Space group C2/c (No. 15), 52 atoms in the conventional cell
Cell: a = 9.880 Å, b = 5.723 Å, c = 14.582 Å, β = 103.31 °
Ba ×4 at 0.0000 0.2747 0.7500; neighbours 10 O at 2.72–3.31 Å
Ba ×8 at 0.8972 0.7500 0.9413; neighbours 10 O at 2.63–2.94 Å
Cr ×8 at 0.2966 0.7539 0.1399; neighbours 4 O at 1.68–1.72 Å
O ×8 at 0.8342 0.7003 0.7572; neighbours 1 Cr at 1.68 Å, 3 Ba at 2.63–3.31 Å
O ×8 at 0.6365 0.5073 0.3975; neighbours 1 Cr at 1.70 Å, 4 Ba at 2.78–2.94 Å
O ×8 at 0.1362 0.5093 0.9065; neighbours 1 Cr at 1.72 Å, 4 Ba at 2.72–2.92 Å
O ×8 at 0.3802 0.2491 0.4021; neighbours 1 Cr at 1.71 Å, 4 Ba at 2.75–2.92 Å
Volume 200.6 Å³ per formula unit, formation energy -34.91 eV per formula unit

### BaCrO3
Space group Cc (No. 9), 140 atoms in the conventional cell
Cell: a = 5.630 Å, b = 9.725 Å, c = 32.013 Å, β = 90.25 °
Ba ×4 at 0.0049 0.9975 0.6059; neighbours 12 O at 2.79–2.85 Å
Ba ×4 at 0.4994 0.1612 0.3216; neighbours 12 O at 2.79–2.94 Å
Ba ×4 at 0.5016 0.8328 0.6784; neighbours 12 O at 2.78–2.94 Å
Ba ×4 at 0.5012 0.4910 0.3941; neighbours 12 O at 2.79–2.85 Å
Ba ×4 at 0.4998 0.1714 0.0401; neighbours 12 O at 2.75–2.90 Å
Ba ×4 at 0.4981 0.8416 0.9599; neighbours 12 O at 2.76–2.89 Å
Ba ×4 at 0.4989 0.8315 0.2500; neighbours 12 O at 2.79–2.83 Å
Cr ×4 at 0.5056 0.1680 0.6453; neighbours 6 O at 1.86–2.02 Å, 1 Cr at 2.58 Å
Cr ×4 at 0.5053 0.8261 0.3547; neighbours 6 O at 1.87–2.02 Å, 1 Cr at 2.58 Å
Cr ×4 at 0.5085 0.1629 0.5648; neighbours 6 O at 1.83–1.99 Å, 1 Cr at 2.58 Å
Cr ×4 at 0.5045 0.8230 0.4352; neighbours 6 O at 1.83–1.98 Å, 1 Cr at 2.58 Å
Cr ×4 at 0.0034 0.9979 0.2102; neighbours 6 O at 1.85–1.99 Å, 1 Cr at 2.55 Å
Cr ×4 at 0.5028 0.4952 0.2898; neighbours 6 O at 1.85–2.00 Å, 1 Cr at 2.55 Å
Cr ×4 at 0.5051 0.4930 0.5000; neighbours 6 O at 1.94–2.04 Å
O ×4 at 0.4973 0.6512 0.7505; neighbours 2 Cr at 1.90–1.94 Å, 4 Ba at 2.81–2.92 Å
O ×4 at 0.2214 0.9267 0.7495; neighbours 2 Cr at 1.90–1.94 Å, 4 Ba at 2.81–2.92 Å
O ×4 at 0.4946 0.6607 0.3216; neighbours 2 Cr at 1.91–1.93 Å, 4 Ba at 2.79–2.85 Å
O ×4 at 0.7797 0.9287 0.7500; neighbours 2 Cr at 1.93 Å, 4 Ba at 2.82–2.92 Å
O ×4 at 0.7295 0.2392 0.6062; neighbours 2 Cr at 1.91–1.96 Å, 4 Ba at 2.75–2.91 Å
O ×4 at 0.7430 0.0785 0.5351; neighbours 2 Cr at 1.83–2.04 Å, 4 Ba at 2.79–2.87 Å
O ×4 at 0.7414 0.0908 0.8226; neighbours 2 Cr at 1.87–2.00 Å, 4 Ba at 2.79–2.82 Å
O ×4 at 0.5034 0.9824 0.1070; neighbours 2 Cr at 1.91–1.95 Å, 4 Ba at 2.81–2.91 Å
O ×4 at 0.2817 0.2478 0.8930; neighbours 2 Cr at 1.90–1.97 Å, 4 Ba at 2.81–2.91 Å
O ×4 at 0.4957 0.6757 0.0349; neighbours 2 Cr at 1.84–1.99 Å, 4 Ba at 2.80–2.89 Å
O ×4 at 0.2462 0.0920 0.9656; neighbours 2 Cr at 1.94 Å, 4 Ba at 2.79–2.88 Å
O ×4 at 0.5009 0.6723 0.1774; neighbours 2 Cr at 1.86–1.99 Å, 4 Ba at 2.79–2.82 Å
O ×4 at 0.7407 0.9082 0.4649; neighbours 2 Cr at 1.83–2.04 Å, 4 Ba at 2.79–2.87 Å
O ×4 at 0.4946 0.3380 0.9651; neighbours 2 Cr at 1.84–1.99 Å, 4 Ba at 2.80–2.90 Å
O ×4 at 0.2438 0.0797 0.6790; neighbours 2 Cr at 1.85–2.02 Å, 4 Ba at 2.81 Å
O ×4 at 0.4991 0.0279 0.8932; neighbours 2 Cr at 1.88–1.98 Å, 4 Ba at 2.80–2.94 Å
O ×4 at 0.2408 0.0866 0.8210; neighbours 2 Cr at 1.85–2.02 Å, 4 Ba at 2.80 Å
O ×4 at 0.2482 0.0780 0.5344; neighbours 2 Cr at 1.94 Å, 4 Ba at 2.79–2.88 Å
O ×4 at 0.2833 0.2366 0.6069; neighbours 2 Cr at 1.87–1.99 Å, 4 Ba at 2.80–2.94 Å
O ×4 at 0.7261 0.7496 0.3938; neighbours 2 Cr at 1.91–1.96 Å, 4 Ba at 2.76–2.91 Å
O ×4 at 0.7501 0.0799 0.6784; neighbours 2 Cr at 1.91–1.93 Å, 4 Ba at 2.78–2.85 Å
Volume 62.6 Å³ per formula unit, formation energy -13.07 eV per formula unit